# Relaxed crystal structures (computed, from a machine-learned potential, ±0.03 eV/atom)

Pb2O
Space group Pn-3m (No. 224), 6 atoms in the conventional cell
Cell: a = 5.348 Å
Pb ×4; neighbours 2 O at 2.32 Å
O ×2; neighbours 4 Pb at 2.32 Å
Volume 76.5 Å³ per formula unit, formation energy -0.275 eV/atom

MgMnP2O7
Space group C2 (No. 5), 22 atoms in the conventional cell
Cell: a = 6.511 Å, b = 8.369 Å, c = 4.498 Å, β = 102.80 °
Mg ×2; neighbours 6 O at 2.04–2.12 Å
Mn ×2; neighbours 6 O at 2.11–2.43 Å
P ×4; neighbours 4 O at 1.51–1.59 Å
O ×2; neighbours 2 P at 1.59 Å
O ×4; neighbours 1 P at 1.52 Å, 1 Mn at 2.11 Å, 1 Mg at 2.12 Å
O ×4; neighbours 1 P at 1.52 Å, 1 Mg at 2.08 Å, 1 Mn at 2.13 Å
O ×4; neighbours 1 P at 1.51 Å, 1 Mg at 2.04 Å, 1 Mn at 2.43 Å
Volume 119.5 Å³ per formula unit, formation energy -2.723 eV/atom

Ba2Sc2O5
Space group Pnma (No. 62), 36 atoms in the conventional cell
Cell: a = 5.902 Å, b = 16.302 Å, c = 6.033 Å
Ba ×8; neighbours 9 O at 2.66–3.42 Å
Sc ×4; neighbours 6 O at 2.11–2.25 Å
Sc ×4; neighbours 4 O at 1.98 Å
O ×8; neighbours 2 Sc at 1.98–2.25 Å, 4 Ba at 2.69–3.42 Å
O ×4; neighbours 2 Sc at 1.98 Å, 2 Ba at 2.66 Å
O ×8; neighbours 2 Sc at 2.11 Å, 4 Ba at 2.71–2.79 Å
Volume 145.1 Å³ per formula unit, formation energy -3.513 eV/atom

BiP5O14
Space group Pnma (No. 62), 80 atoms in the conventional cell
Cell: a = 8.707 Å, b = 12.889 Å, c = 9.052 Å
Bi ×4; neighbours 8 O at 2.30–2.51 Å
P ×4; neighbours 4 O at 1.47–1.61 Å
P ×8; neighbours 4 O at 1.47–1.61 Å
P ×8; neighbours 4 O at 1.45–1.57 Å
O ×8; neighbours 2 P at 1.57–1.61 Å
O ×8; neighbours 1 P at 1.45 Å, 1 Bi at 2.50 Å
O ×4; neighbours 1 P at 1.48 Å, 1 Bi at 2.45 Å
O ×8; neighbours 1 P at 1.47 Å, 1 Bi at 2.42 Å
O ×4; neighbours 1 P at 1.47 Å, 1 Bi at 2.51 Å
O ×8; neighbours 2 P at 1.56–1.61 Å
O ×8; neighbours 1 P at 1.48 Å, 1 Bi at 2.30 Å
O ×8; neighbours 2 P at 1.56–1.61 Å
Volume 254.0 Å³ per formula unit, formation energy -2.255 eV/atom